Crystal structure (calculated, machine-learned potential, ±5 kJ/mol per atom)

### LiMg3
Space group P-6m2 (No. 187), 4 atoms in the conventional cell
Cell: a = 3.164 Å, c = 10.093 Å
Li ×1 at 0.3333 0.6667 0.5000
Mg ×1 at 0.3333 0.6667 0.0000
Mg ×2 at 0.6667 0.3333 0.7424
Volume 87.5 Å³ per formula unit, formation energy −8 kJ/mol